## Crystal structure (computed, ±0.7 kcal/mol per atom)

Pb4SnTeS4
Space group R3m (No. 160), 30 atoms in the conventional cell
Cell: a = 4.224 Å, c = 51.705 Å
Sn ×3; neighbours 3 S at 2.86 Å, 3 Te at 3.12 Å
Te ×3; neighbours 3 Sn at 3.12 Å, 3 Pb at 3.16 Å
Pb ×3; neighbours 3 S at 2.98 Å, 3 Te at 3.16 Å
Pb ×3; neighbours 6 S at 2.94–2.98 Å
Pb ×3; neighbours 6 S at 2.94–2.99 Å
Pb ×3; neighbours 6 S at 2.93–3.00 Å
S ×3; neighbours 6 Pb at 2.94–2.98 Å
S ×3; neighbours 6 Pb at 2.94–2.98 Å
S ×3; neighbours 6 Pb at 2.93–2.99 Å
S ×3; neighbours 3 Sn at 2.86 Å, 3 Pb at 3.00 Å
Volume 266.4 Å³ per formula unit, formation energy -102 kcal/mol